Crystal structures (calculated, from a machine-learned potential, ±0.7 kcal/mol per atom)

### Cs2MnBr4
Space group Pnma (No. 62), 28 atoms in the conventional cell
Cell: a = 10.147 Å, b = 7.698 Å, c = 13.613 Å
Cs ×4; neighbours 11 Br at 3.62–4.54 Å
Cs ×4; neighbours 9 Br at 3.58–4.00 Å
Mn ×4; neighbours 4 Br at 2.48–2.50 Å
Br ×8; neighbours 1 Mn at 2.48 Å, 5 Cs at 3.59–4.52 Å
Br ×4; neighbours 1 Mn at 2.50 Å, 5 Cs at 3.58–4.01 Å
Br ×4; neighbours 1 Mn at 2.49 Å, 5 Cs at 3.62–4.54 Å
Volume 265.8 Å³ per formula unit, formation energy -288 kcal/mol

### SrCaTbBiO6
Space group F-43m (No. 216), 40 atoms in the conventional cell
Cell: a = 8.453 Å
Sr ×4; neighbours 12 O at 2.99 Å
Ca ×4; neighbours 12 O at 2.99 Å
Tb ×4; neighbours 6 O at 2.18 Å
Bi ×4; neighbours 6 O at 2.04 Å
O ×24; neighbours 1 Bi at 2.04 Å, 1 Tb at 2.18 Å, 2 Ca at 2.99 Å, 2 Sr at 2.99 Å
Volume 151.0 Å³ per formula unit, formation energy -579 kcal/mol